## Relaxed crystal structure (calculated, ±1.2 kcal/mol per atom)

Lu5Ru2
Space group C2/c (No. 15), 28 atoms in the conventional cell
Cell: a = 15.203 Å, b = 6.131 Å, c = 7.182 Å, β = 97.08 °
Lu ×8 at 0.4082 0.1174 0.0830; neighbours 4 Ru at 2.70–3.81 Å, 12 Lu at 3.35–3.94 Å
Lu ×8 at 0.2185 0.0780 0.3176; neighbours 3 Ru at 2.77–2.93 Å, 11 Lu at 3.30–3.94 Å
Lu ×4 at 0.5000 0.5858 0.2500; neighbours 4 Ru at 2.82–2.84 Å, 10 Lu at 3.30–3.74 Å
Ru ×8 at 0.1095 0.2098 0.5780; neighbours 9 Lu at 2.70–3.81 Å
Volume 166.1 Å³ per formula unit, formation energy -56 kcal/mol